Crystal structures (computed, machine-learned potential, ±5 kJ/mol per atom)

CaMo5O8
Space group P2_1/c (No. 14), 56 atoms in the conventional cell
Cell: a = 7.536 Å, b = 9.015 Å, c = 9.976 Å, β = 110.14 °
Ca ×4 at 0.2655 0.5042 0.5237
Mo ×4 at 0.3844 0.6153 0.1829
Mo ×4 at 0.1881 0.1340 0.6985
Mo ×4 at 0.1798 0.6258 0.8883
Mo ×4 at 0.6127 0.6160 0.9844
Mo ×4 at 0.0033 0.8762 0.5864
O ×4 at 0.3866 0.5026 0.8338
O ×4 at 0.6105 0.7325 0.3325
O ×4 at 0.2078 0.7473 0.7197
O ×4 at 0.8017 0.7451 0.6175
O ×4 at 0.4015 0.7522 0.5221
O ×4 at 0.9873 0.4987 0.7376
O ×4 at 0.3985 0.0091 0.8419
O ×4 at 0.0099 0.7208 0.4379
Volume 159.1 Å³ per formula unit, formation energy -2829 kJ/mol

VNi3
Space group I4/mmm (No. 139), 8 atoms in the conventional cell
Cell: a = 3.514 Å, c = 7.182 Å
V ×2 at 0.5000 0.5000 0.5000
Ni ×4 at 0.5000 0.0000 0.7500
Ni ×2 at 0.0000 0.0000 0.5000
Volume 44.4 Å³ per formula unit, formation energy -89 kJ/mol

Coordination of Mo by Cl alone, 47 crystal sites

| neighbours | share |
| --- | --- |
| 6 | 91% |
| 5 | 9% |

Lowest-energy products of mixtures of solids, 0 K

3 MoCl4 + Tc = 3 MoCl3 + TcCl3
Formation energies (kcal/mol): MoCl4 -110.6; Tc 0.0; MoCl3 -99.2; TcCl3 -74.3.
ΔE = 3×(-99.2) + 1×(-74.3) − 3×(-110.6) − 1×(0.0) ≈ -40 ± 7 kcal/mol

RuBr3 + TlBr3: no products of lower energy found

MoCl4 + CdCl2: no products of lower energy found

HgSe + ThSe2: no products of lower energy found

HoCl3 + PbCl2: no products of lower energy found

AgBr + ScBr3: no products of lower energy found

Crystal structures (±3 kJ/mol per atom)

### MoS2Cl3
Space group P2_1/c (No. 14), 24 atoms in the conventional cell
Cell: a = 6.130 Å, b = 7.187 Å, c = 13.187 Å, β = 116.05 °
Mo ×4 at 0.7965 0.0983 0.9936
S ×4 at 0.1921 0.2309 0.0514
S ×4 at 0.8284 0.5562 0.3367
Cl ×4 at 0.7276 0.1599 0.3526
Cl ×4 at 0.3455 0.4229 0.3786
Cl ×4 at 0.7318 0.1468 0.5922
Volume 130.5 Å³ per formula unit, formation energy -457 kJ/mol

---

### Cs2CoHgF6
Space group Fm-3m (No. 225), 40 atoms in the conventional cell
Cell: a = 8.715 Å
Cs ×8 at 0.7500 0.7500 0.7500
Co ×4 at 0.0000 0.5000 0.5000
Hg ×4 at 0.0000 0.5000 0.0000
F ×24 at 0.7366 0.5000 0.0000
Volume 165.5 Å³ per formula unit, formation energy -2324 kJ/mol
Same arrangement of atoms: K2NaTaCl6, Rb2CuMoCl6, Sr2GaVO6, Cs2AgInBr6

---

### Cs2NaTaF6
Space group Immm (No. 71), 20 atoms in the conventional cell
Cell: a = 6.110 Å, b = 6.418 Å, c = 8.767 Å
Cs ×4 at 0.0000 0.0000 0.2446
Na ×2 at 0.0000 0.5000 0.0000
Ta ×2 at 0.5000 0.0000 0.0000
F ×8 at 0.2762 0.2477 0.0000
F ×4 at 0.5000 0.0000 0.7651
Volume 171.9 Å³ per formula unit, formation energy -2847 kJ/mol

Lowest-energy products of mixtures of solids, 0 K

MoCl4 + BeCl2: no products of lower energy found
Sb2Te3 + MgTe: no products of lower energy found
Np2Se5 + 2 Pb → Np2Se3 + 2 PbSe   -115 ± 30 kJ/mol
3 GeO2 + 4 Ce → 3 Ge + 2 Ce2O3   -1880 ± 20 kJ/mol
3 SnSe + 2 Dy → 3 Sn + Dy2Se3   -760 ± 30 kJ/mol
2 Tc2O7 + 7 W → 4 Tc + 7 WO2   -2034 ± 50 kJ/mol

Crystal structures (±0.7 kcal/mol per atom)

MoN3Cl6
Space group P4_2/m (No. 84), 20 atoms in the conventional cell
Cell: a = 8.539 Å, c = 6.794 Å
Mo ×2 at 0.5000 0.0000 0.5000; neighbours 6 Cl at 2.28 Å
N ×2 at 0.5000 0.5000 0.5000
N ×4 at 0.0978 0.7465 0.5000
Cl ×4 at 0.7529 0.9124 0.5000; neighbours 1 Mo at 2.29 Å
Cl ×8 at 0.4379 0.8211 0.2626; neighbours 1 Mo at 2.28 Å
Volume 247.7 Å³ per formula unit, formation energy 219 kcal/mol

---

Mo2NCl7
Space group P-1 (No. 2), 40 atoms in the conventional cell
Cell: a = 8.973 Å, b = 9.717 Å, c = 12.736 Å, α = 103.17 °, β = 109.82 °, γ = 98.15 °
Mo ×2 at 0.0552 0.9395 0.7351; neighbours 1 N at 1.68 Å, 5 Cl at 2.25–2.75 Å
Mo ×2 at 0.8528 0.5724 0.6770; neighbours 1 N at 1.68 Å, 5 Cl at 2.24–2.72 Å
Mo ×2 at 0.6064 0.4033 0.8188; neighbours 1 N at 2.05 Å, 5 Cl at 2.25–2.47 Å, 1 Mo at 2.79 Å
Mo ×2 at 0.4736 0.1069 0.7661; neighbours 1 N at 2.05 Å, 5 Cl at 2.24–2.49 Å, 1 Mo at 2.79 Å
N ×2 at 0.2496 0.0078 0.7567; neighbours 2 Mo at 1.68–2.05 Å
N ×2 at 0.7483 0.5027 0.7479; neighbours 2 Mo at 1.68–2.05 Å
Cl ×2 at 0.9321 0.0527 0.6066; neighbours 1 Mo at 2.25 Å
Cl ×2 at 0.0474 0.0850 0.8993; neighbours 1 Mo at 2.27 Å
Cl ×2 at 0.0253 0.7260 0.5841; neighbours 2 Mo at 2.40–2.72 Å
Cl ×2 at 0.0862 0.7569 0.8467; neighbours 2 Mo at 2.50–2.52 Å
Cl ×2 at 0.7466 0.7854 0.6871; neighbours 2 Mo at 2.39–2.75 Å
Cl ×2 at 0.0377 0.4337 0.6948; neighbours 1 Mo at 2.27 Å
Cl ×2 at 0.6797 0.4551 0.4924; neighbours 1 Mo at 2.24 Å
Cl ×2 at 0.4836 0.5907 0.8097; neighbours 1 Mo at 2.26 Å
Cl ×2 at 0.8048 0.4876 0.9985; neighbours 1 Mo at 2.25 Å
Cl ×2 at 0.7289 0.2125 0.7578; neighbours 2 Mo at 2.40–2.42 Å
Cl ×2 at 0.3773 0.2574 0.6348; neighbours 2 Mo at 2.47 Å
Cl ×2 at 0.4218 0.2966 0.8967; neighbours 2 Mo at 2.40–2.43 Å
Cl ×2 at 0.4197 0.9255 0.6021; neighbours 1 Mo at 2.26 Å
Cl ×2 at 0.6050 0.0128 0.9064; neighbours 1 Mo at 2.24 Å
Volume 246.9 Å³ per formula unit, formation energy -191 kcal/mol

---

Mo2N3Cl9
Space group P6_3/mmc (No. 194), 28 atoms in the conventional cell
Cell: a = 6.905 Å, c = 16.780 Å
Mo ×4 at 0.6667 0.3333 0.1506; neighbours 6 Cl at 2.24–2.48 Å
N ×2 at 0.0000 0.0000 0.7500
N ×4 at 0.6667 0.3333 0.9113
Cl ×6 at 0.4873 0.9746 0.7500; neighbours 2 Mo at 2.48 Å
Cl ×12 at 0.1706 0.3413 0.9157; neighbours 1 Mo at 2.24 Å
Volume 346.4 Å³ per formula unit, formation energy 113 kcal/mol

---

Mo2NCl8
Space group P2/c (No. 13), 44 atoms in the conventional cell
Cell: a = 9.939 Å, b = 6.212 Å, c = 17.659 Å, β = 102.01 °
Mo ×4 at 0.0555 0.5528 0.1600; neighbours 1 N at 1.67 Å, 5 Cl at 2.25–2.76 Å
Mo ×4 at 0.6056 0.6747 0.8760; neighbours 1 N at 2.15 Å, 5 Cl at 2.23–2.54 Å
N ×4 at 0.1996 0.5519 0.6403; neighbours 2 Mo at 1.67–2.15 Å
Cl ×4 at 0.7127 0.1796 0.4890; neighbours 1 Mo at 2.25 Å
Cl ×4 at 0.5880 0.3408 0.9221; neighbours 1 Mo at 2.25 Å
Cl ×4 at 0.3983 0.8029 0.8862; neighbours 1 Mo at 2.25 Å
Cl ×4 at 0.0510 0.1275 0.5999; neighbours 1 Mo at 2.25 Å
Cl ×4 at 0.3414 0.0668 0.2006; neighbours 1 Mo at 2.23 Å
Cl ×2 at 0.0000 0.2667 0.2500; neighbours 2 Mo at 2.52 Å
Cl ×4 at 0.1662 0.6994 0.2832; neighbours 2 Mo at 2.40–2.76 Å
Cl ×2 at 0.5000 0.4847 0.7500; neighbours 2 Mo at 2.54 Å
Cl ×4 at 0.1021 0.6205 0.9306; neighbours 1 Mo at 2.26 Å
Volume 266.6 Å³ per formula unit, formation energy -201 kcal/mol

---

Mo2N5Cl9O
Space group P2_1 (No. 4), 34 atoms in the conventional cell
Cell: a = 7.743 Å, b = 12.574 Å, c = 9.148 Å, β = 90.05 °
Mo ×2 at 0.0226 0.0553 0.6022; neighbours 5 Cl at 2.23–2.44 Å
Mo ×2 at 0.3380 0.8167 0.1806; neighbours 5 Cl at 2.23–2.68 Å
N ×2 at 0.6622 0.8428 0.6731; neighbours 1 O at 1.09 Å
N ×2 at 0.9145 0.6595 0.0026; neighbours 1 N at 1.10 Å
N ×2 at 0.1992 0.7185 0.7333
N ×2 at 0.4290 0.5974 0.4763
N ×2 at 0.8225 0.7014 0.9317; neighbours 1 N at 1.10 Å
Cl ×2 at 0.8447 0.9666 0.7849; neighbours 1 Mo at 2.44 Å
Cl ×2 at 0.2554 0.9940 0.7214; neighbours 1 Mo at 2.24 Å
Cl ×2 at 0.9034 0.9527 0.4304; neighbours 1 Mo at 2.23 Å
Cl ×2 at 0.1909 0.1429 0.4264; neighbours 1 Mo at 2.35 Å
Cl ×2 at 0.5451 0.9147 0.0646; neighbours 1 Mo at 2.28 Å
Cl ×2 at 0.4297 0.8629 0.4057; neighbours 1 Mo at 2.25 Å
Cl ×2 at 0.1132 0.9011 0.0814; neighbours 1 Mo at 2.23 Å
Cl ×2 at 0.0903 0.7188 0.3348; neighbours 2 Mo at 2.31–2.68 Å
Cl ×2 at 0.4150 0.6627 0.0788; neighbours 1 Mo at 2.23 Å
O ×2 at 0.5720 0.8094 0.7521; neighbours 1 N at 1.09 Å
Volume 445.3 Å³ per formula unit, formation energy 30 kcal/mol

---

MoPNCl6O2
Space group P2_1/c (No. 14), 44 atoms in the conventional cell
Cell: a = 7.991 Å, b = 10.932 Å, c = 11.923 Å, β = 108.44 °
Mo ×4 at 0.5826 0.3819 0.6259; neighbours 1 N at 1.75 Å, 1 O at 2.21 Å, 4 Cl at 2.28–2.51 Å
P ×4 at 0.1614 0.2421 0.5318; neighbours 1 O at 1.47 Å, 3 Cl at 1.96 Å
N ×4 at 0.8052 0.0764 0.1609; neighbours 1 O at 1.18 Å, 1 Mo at 1.75 Å
Cl ×4 at 0.4325 0.9057 0.6873; neighbours 1 Mo at 2.28 Å
Cl ×4 at 0.3622 0.6769 0.8810; neighbours 1 Mo at 2.29 Å
Cl ×4 at 0.0638 0.6891 0.5671; neighbours 1 P at 1.96 Å
Cl ×4 at 0.4740 0.9014 0.0905; neighbours 2 Mo at 2.48–2.51 Å
Cl ×4 at 0.2151 0.1101 0.4371; neighbours 1 P at 1.96 Å
Cl ×4 at 0.8888 0.6618 0.8348; neighbours 1 P at 1.97 Å
O ×4 at 0.2994 0.1640 0.0699; neighbours 1 P at 1.47 Å, 1 Mo at 2.21 Å
O ×4 at 0.9549 0.4505 0.6823; neighbours 1 N at 1.18 Å
Volume 247.0 Å³ per formula unit, formation energy -259 kcal/mol

Polymorphs of MoCl4 (±3 kJ/mol)

A) P2/c, 121.0 Å³ per formula unit, relative energy 2.5 kJ/mol; a = 6.092 Å, b = 10.498 Å, c = 12.859 Å, β = 118.0 °
   Mo: 6 Cl at 2.24–2.55 Å
   Cl: 1 to 2 Mo at 2.24–2.55 Å

B) P-31m, 122.0 Å³ per formula unit, relative energy 0.0 kJ/mol; a = 12.051 Å, c = 5.821 Å
   Mo: 6 Cl at 2.24–2.49 Å
   Cl: 1 to 2 Mo at 2.24–2.49 Å

C) C2/m, 113.0 Å³ per formula unit, relative energy 11.1 kJ/mol; a = 6.056 Å, b = 9.837 Å, c = 11.385 Å, β = 90.3 °
   Mo: 6 Cl at 2.29–2.51 Å, 0 to 1 Mo at 2.74 Å
   Cl: 1 to 2 Mo at 2.29–2.51 Å